Relaxed crystal structure (computed, ±3 kJ/mol per atom)

### Li2V5B3O13
Space group P-1 (No. 2), 46 atoms in the conventional cell
Cell: a = 3.144 Å, b = 9.419 Å, c = 14.802 Å, α = 73.88 °, β = 89.88 °, γ = 89.68 °
Li ×2 at 0.7436 0.2875 0.2337
Li ×2 at 0.2465 0.3866 0.0507
V ×2 at 0.7479 0.1421 0.9954
V ×2 at 0.7518 0.0378 0.6392
V ×2 at 0.2483 0.1876 0.7943
V ×2 at 0.2487 0.3570 0.5648
V ×2 at 0.2349 0.4763 0.3152
B ×2 at 0.2470 0.0954 0.1797
B ×2 at 0.7397 0.2024 0.4271
B ×2 at 0.2482 0.5910 0.1190
O ×2 at 0.2473 0.1707 0.0864
O ×2 at 0.7465 0.0649 0.4133
O ×2 at 0.2443 0.1584 0.2507
O ×2 at 0.7503 0.0572 0.7875
O ×2 at 0.2496 0.1584 0.6583
O ×2 at 0.7480 0.2244 0.5162
O ×2 at 0.7254 0.3281 0.3508
O ×2 at 0.2495 0.0714 0.9341
O ×2 at 0.2348 0.4546 0.1803
O ×2 at 0.2529 0.6186 0.0236
O ×2 at 0.7464 0.2794 0.8536
O ×2 at 0.2499 0.3883 0.7043
O ×2 at 0.2535 0.5083 0.4360
Volume 210.5 Å³ per formula unit, formation energy -5714 kJ/mol